Mixtures of solids and their lowest-energy products at 0 K (computed)

EuSe + Er: no products of lower energy found
HfCl4 + ErCl3: no products of lower energy found
Li2Te + Dy: no products of lower energy found
P2O5 + 5 Be -> 2 P + 5 BeO   -1532 ± 20 kJ/mol


OsCl4 + LaCl3: no products of lower energy found
CdCl2 + ReCl4: no products of lower energy found
LiCl + Fe: no products of lower energy found
MgTe + Cs2Te: no products of lower energy found
TcCl4 + EuCl2 ⟶ EuCl3 + TcCl3   -25 ± 6 kJ/mol
2 ScF3 + 3 Sr ⟶ 2 Sc + 3 SrF2   -390 ± 20 kJ/mol
PdI2 + YI3: no products of lower energy found
3 ZnBr2 + 2 Al ⟶ 3 Zn + 2 AlBr3   -33 ± 20 kJ/mol


BaF2 + Ru: no products of lower energy found

2 SnS + BaS -> BaSn2S3
Formation energies (kJ/mol): SnS -102.4; BaS -473.4; BaSn2S3 -695.8.
ΔE = 1×(-695.8) − 2×(-102.4) − 1×(-473.4) ≈ -18 ± 13 kJ/mol

BaBr2 + Pr: no products of lower energy found

SrS + HgS: no products of lower energy found

TcBr4 + TbBr3: no products of lower energy found

3 SnBr2 + 2 Sm -> 3 Sn + 2 SmBr3
Formation energies (kJ/mol): SnBr2 -242; Sm 0; Sn 0; SmBr3 -829.
ΔE = 3×(0) + 2×(-829) − 3×(-242) − 2×(0) = -932 ± 20 kJ/mol

LuF3 + Y -> Lu + YF3
Formation energies (kJ/mol): LuF3 -1683; Y 0; Lu 0; YF3 -1734.
ΔE = 1×(0) + 1×(-1734) − 1×(-1683) − 1×(0) = -51 ± 10 kJ/mol

HCl + Os: no products of lower energy found